# Relaxed crystal structures (computed, ±0.03 eV/atom)

AgBaMgF7
Space group P2_1/c (No. 14), 40 atoms in the conventional cell
Cell: a = 5.564 Å, b = 9.908 Å, c = 9.677 Å, β = 93.00 °
Ba ×4 at 0.7336 0.3218 0.5031; neighbours 12 F at 2.60–3.15 Å
Mg ×4 at 0.3092 0.3929 0.1914; neighbours 6 F at 1.89–2.07 Å
Ag ×4 at 0.8069 0.6113 0.1835; neighbours 6 F at 2.00–2.07 Å
F ×4 at 0.8679 0.4503 0.8791; neighbours 1 Mg at 1.94 Å, 1 Ag at 2.03 Å, 1 Ba at 3.06 Å
F ×4 at 0.6265 0.0592 0.6230; neighbours 1 Mg at 1.98 Å, 1 Ag at 2.04 Å, 1 Ba at 2.92 Å
F ×4 at 0.5140 0.7176 0.2474; neighbours 1 Ag at 2.06 Å, 1 Mg at 2.07 Å, 2 Ba at 2.87–2.91 Å
F ×4 at 0.1050 0.4599 0.6266; neighbours 1 Ag at 2.00 Å, 2 Ba at 2.68–2.70 Å
F ×4 at 0.7446 0.8008 0.4911; neighbours 1 Mg at 2.00 Å, 1 Ag at 2.07 Å, 2 Ba at 2.93–3.15 Å
F ×4 at 0.9782 0.7865 0.2475; neighbours 1 Mg at 2.03 Å, 1 Ag at 2.06 Å, 2 Ba at 3.00–3.02 Å
F ×4 at 0.6042 0.9613 0.1309; neighbours 1 Mg at 1.89 Å, 2 Ba at 2.60–2.62 Å
Volume 133.2 Å³ per formula unit, formation energy -2.772 eV/atom

AgBaSF
Space group P4/nmm (No. 129), 8 atoms in the conventional cell, origin choice 2
Cell: a = 4.210 Å, c = 9.259 Å
Ba ×2 at 0.7500 0.7500 0.8327; neighbours 4 F at 2.61 Å, 4 S at 3.31 Å
Ag ×2 at 0.2500 0.7500 0.5000; neighbours 4 S at 2.67 Å
S ×2 at 0.7500 0.7500 0.3231; neighbours 4 Ag at 2.67 Å, 4 Ba at 3.31 Å
F ×2 at 0.2500 0.7500 0.0000; neighbours 4 Ba at 2.61 Å
Volume 82.0 Å³ per formula unit, formation energy -2.284 eV/atom